Crystal structure (calculated, ±3 kJ/mol per atom)

CaPb4Hf4O12
Space group P1 (No. 1), 21 atoms in the conventional cell
Cell: a = 6.011 Å, b = 6.036 Å, c = 8.301 Å, α = 87.56 °, β = 88.96 °, γ = 88.96 °
Ca ×1 at 0.4646 0.4179 0.0753; neighbours 6 O at 2.21–2.95 Å
Hf ×1 at 0.9799 0.4927 0.9933; neighbours 6 O at 2.02–2.24 Å
Hf ×1 at 0.0123 0.5216 0.4881; neighbours 6 O at 2.07–2.26 Å
Hf ×1 at 0.4841 0.9518 0.9899; neighbours 6 O at 2.05–2.25 Å
Hf ×1 at 0.5044 0.0272 0.4910; neighbours 6 O at 2.06–2.24 Å
Pb ×1 at 0.9894 0.0704 0.7582; neighbours 6 O at 2.38–2.93 Å
Pb ×1 at 0.5229 0.5487 0.3854; neighbours 4 O at 2.27–2.61 Å, 1 Pb at 2.83 Å
Pb ×1 at 0.5260 0.5292 0.7260; neighbours 7 O at 2.52–3.08 Å, 1 Pb at 2.83 Å
Pb ×1 at 0.0055 0.0331 0.2655; neighbours 8 O at 2.41–3.00 Å
O ×1 at 0.0275 0.4502 0.2399; neighbours 2 Hf at 2.08–2.12 Å, 1 Pb at 2.52 Å, 1 Ca at 2.95 Å
O ×1 at 0.7884 0.7946 0.4445; neighbours 2 Hf at 2.13–2.23 Å, 2 Pb at 2.27–2.41 Å
O ×1 at 0.7197 0.7043 0.0227; neighbours 2 Hf at 2.02–2.05 Å, 1 Ca at 2.35 Å, 1 Pb at 2.98 Å
O ×1 at 0.7751 0.2352 0.4865; neighbours 2 Hf at 2.07–2.26 Å, 4 Pb at 2.53–3.07 Å
O ×1 at 0.7514 0.2092 0.9815; neighbours 2 Hf at 2.22–2.25 Å, 1 Ca at 2.26 Å, 2 Pb at 2.49–2.98 Å
O ×1 at 0.5225 0.9465 0.7369; neighbours 2 Hf at 2.08–2.11 Å, 2 Pb at 2.52–2.93 Å
O ×1 at 0.4683 0.0431 0.2337; neighbours 2 Hf at 2.12–2.15 Å, 1 Ca at 2.57 Å, 1 Pb at 2.79 Å
O ×1 at 0.2311 0.7824 0.4787; neighbours 2 Hf at 2.07–2.24 Å, 3 Pb at 2.37–3.08 Å
O ×1 at 0.2356 0.7188 0.9952; neighbours 2 Hf at 2.07 Å, 1 Ca at 2.34 Å, 1 Pb at 3.06 Å
O ×1 at 0.2210 0.2099 0.9587; neighbours 1 Ca at 2.21 Å, 2 Hf at 2.21–2.24 Å, 2 Pb at 2.38–3.00 Å
O ×1 at 0.2524 0.2591 0.5209; neighbours 2 Hf at 2.06–2.14 Å, 4 Pb at 2.61–3.00 Å
O ×1 at 0.9554 0.4916 0.7358; neighbours 2 Hf at 2.08–2.15 Å, 2 Pb at 2.55–2.59 Å
Volume 300.8 Å³ per formula unit, formation energy -5140 kJ/mol